# Crystal structures (calculated, from a machine-learned potential, ±1.2 kcal/mol per atom)

### GdRuGe
Space group Pnma (No. 62), 12 atoms in the conventional cell
Cell: a = 7.088 Å, b = 4.418 Å, c = 7.166 Å
Gd ×4 at 0.0159 0.2500 0.6892
Ge ×4 at 0.1990 0.2500 0.1061
Ru ×4 at 0.6533 0.7500 0.5652
Volume 56.1 Å³ per formula unit, formation energy -50 kcal/mol

### SeBr2
Space group P-42_1m (No. 113), 6 atoms in the conventional cell
Cell: a = 7.278 Å, c = 4.074 Å
Se ×2 at 0.5000 0.0000 0.7146
Br ×4 at 0.8206 0.3206 0.9347
Volume 107.9 Å³ per formula unit, formation energy -1 kcal/mol